# Crystal structure (computed, machine-learned potential, ±5 kJ/mol per atom)

### Li3BN2
Space group P4_2/mnm (No. 136), 12 atoms in the conventional cell
Cell: a = 4.628 Å, c = 5.160 Å
Li ×4 at 0.0000 0.5000 0.2500; neighbours 4 N at 2.10 Å
Li ×2 at 0.0000 0.0000 0.0000; neighbours 2 N at 1.93 Å
B ×2 at 0.0000 0.0000 0.5000; neighbours 2 N at 1.34 Å
N ×4 at 0.2954 0.2954 0.0000; neighbours 1 B at 1.34 Å, 5 Li at 1.93–2.10 Å
Volume 55.3 Å³ per formula unit, formation energy -533 kJ/mol